Relaxed crystal structures (computed, ±0.7 kcal/mol per atom)

AlPO4
Space group R-3 (No. 148), 108 atoms in the conventional cell
Cell: a = 13.764 Å, c = 14.872 Å
Al ×18 at 0.1038 0.4399 0.5631; neighbours 4 O at 1.73 Å
P ×18 at 0.6699 0.5625 0.4410; neighbours 4 O at 1.52 Å
O ×18 at 0.3569 0.0098 0.4994; neighbours 1 P at 1.52 Å, 1 Al at 1.73 Å
O ×18 at 0.0762 0.6699 0.6572; neighbours 1 P at 1.52 Å, 1 Al at 1.73 Å
O ×18 at 0.7812 0.5721 0.4655; neighbours 1 P at 1.52 Å, 1 Al at 1.73 Å
O ×18 at 0.8911 0.8009 0.1241; neighbours 1 P at 1.52 Å, 1 Al at 1.74 Å
Volume 135.6 Å³ per formula unit, formation energy -412 kcal/mol

---

AlPO4
Space group P-1 (No. 2), 36 atoms in the conventional cell
Cell: a = 6.113 Å, b = 7.495 Å, c = 8.547 Å, α = 98.08 °, β = 104.68 °, γ = 102.06 °
Al ×2 at 0.2380 0.3099 0.5814; neighbours 6 O at 1.83–2.05 Å
Al ×2 at 0.5315 0.1041 0.7887; neighbours 5 O at 1.75–1.94 Å
Al ×2 at 0.0174 0.6991 0.9798; neighbours 6 O at 1.78–2.08 Å
P ×2 at 0.9905 0.9931 0.7400; neighbours 4 O at 1.49–1.57 Å
P ×2 at 0.7993 0.4036 0.6561; neighbours 4 O at 1.49–1.58 Å
P ×2 at 0.4772 0.6979 0.8700; neighbours 4 O at 1.50–1.59 Å
O ×2 at 0.0535 0.8577 0.8444; neighbours 1 P at 1.49 Å, 1 Al at 1.79 Å
O ×2 at 0.2240 0.1225 0.7338; neighbours 1 P at 1.57 Å, 2 Al at 1.86–2.05 Å
O ×2 at 0.8620 0.1187 0.8265; neighbours 1 P at 1.57 Å, 2 Al at 1.86–1.94 Å
O ×2 at 0.8282 0.9075 0.5717; neighbours 1 P at 1.49 Å, 1 Al at 1.84 Å
O ×2 at 0.9377 0.4678 0.8450; neighbours 1 P at 1.57 Å, 2 Al at 1.84–2.08 Å
O ×2 at 0.7380 0.5635 0.5844; neighbours 1 P at 1.49 Å, 1 Al at 1.83 Å
O ×2 at 0.9323 0.3006 0.5670; neighbours 1 P at 1.50 Å, 1 Al at 1.83 Å
O ×2 at 0.5606 0.2667 0.6488; neighbours 1 P at 1.58 Å, 2 Al at 1.84–2.02 Å
O ×2 at 0.6440 0.2694 0.9878; neighbours 1 P at 1.59 Å, 2 Al at 1.83–1.98 Å
O ×2 at 0.4775 0.8653 0.7870; neighbours 1 P at 1.53 Å, 1 Al at 1.75 Å
O ×2 at 0.7199 0.6942 0.9616; neighbours 1 P at 1.50 Å, 1 Al at 1.78 Å
O ×2 at 0.3425 0.5199 0.7499; neighbours 1 P at 1.50 Å, 1 Al at 1.85 Å
Volume 60.4 Å³ per formula unit, formation energy -413 kcal/mol

---

AlPO4
Space group Pnn2 (No. 34), 144 atoms in the conventional cell
Cell: a = 13.852 Å, b = 23.681 Å, c = 8.358 Å
Al ×4 at 0.2215 0.8328 0.4244; neighbours 4 O at 1.72–1.74 Å
Al ×4 at 0.3914 0.5560 0.9257; neighbours 4 O at 1.72–1.74 Å
Al ×4 at 0.2229 0.1633 0.9275; neighbours 4 O at 1.72–1.74 Å
Al ×4 at 0.8928 0.7351 0.4255; neighbours 4 O at 1.73 Å
Al ×4 at 0.4019 0.4341 0.4269; neighbours 4 O at 1.73 Å
Al ×4 at 0.1033 0.7346 0.9266; neighbours 4 O at 1.73 Å
P ×4 at 0.1057 0.2655 0.0518; neighbours 4 O at 1.52 Å
P ×4 at 0.2222 0.8356 0.0510; neighbours 4 O at 1.52 Å
P ×4 at 0.1017 0.7317 0.5496; neighbours 4 O at 1.52 Å
P ×4 at 0.5994 0.5670 0.0520; neighbours 4 O at 1.52 Å
P ×4 at 0.7771 0.8375 0.5505; neighbours 4 O at 1.51 Å
P ×4 at 0.8912 0.9430 0.0523; neighbours 4 O at 1.51 Å
O ×4 at 0.1249 0.9953 0.5388; neighbours 1 P at 1.52 Å, 1 Al at 1.73 Å
O ×4 at 0.4921 0.7870 0.4972; neighbours 1 P at 1.52 Å, 1 Al at 1.73 Å
O ×4 at 0.3077 0.3953 0.5064; neighbours 1 P at 1.52 Å, 1 Al at 1.73 Å
O ×4 at 0.6884 0.8178 0.4594; neighbours 1 P at 1.52 Å, 1 Al at 1.73 Å
O ×4 at 0.4013 0.2494 0.2242; neighbours 1 P at 1.52 Å, 1 Al at 1.73 Å
O ×4 at 0.1219 0.0058 0.9443; neighbours 1 P at 1.52 Å, 1 Al at 1.74 Å
O ×4 at 0.6212 0.4612 0.7255; neighbours 1 P at 1.52 Å, 1 Al at 1.73 Å
O ×4 at 0.6355 0.2844 0.4476; neighbours 1 P at 1.53 Å, 1 Al at 1.74 Å
O ×4 at 0.3157 0.6007 0.5106; neighbours 1 P at 1.51 Å, 1 Al at 1.72 Å
O ×4 at 0.6736 0.8162 0.0287; neighbours 1 P at 1.52 Å, 1 Al at 1.73 Å
O ×4 at 0.6788 0.1868 0.5370; neighbours 1 P at 1.52 Å, 1 Al at 1.73 Å
O ×4 at 0.8175 0.1016 0.4862; neighbours 1 P at 1.52 Å, 1 Al at 1.72 Å
O ×4 at 0.2522 0.6553 0.2262; neighbours 1 P at 1.52 Å, 1 Al at 1.73 Å
O ×4 at 0.3084 0.6063 0.9815; neighbours 1 P at 1.51 Å, 1 Al at 1.72 Å
O ×4 at 0.3583 0.7056 0.0340; neighbours 1 P at 1.53 Å, 1 Al at 1.74 Å
O ×4 at 0.3996 0.7464 0.7253; neighbours 1 P at 1.52 Å, 1 Al at 1.73 Å
O ×4 at 0.8633 0.2042 0.0274; neighbours 1 P at 1.53 Å, 1 Al at 1.74 Å
O ×4 at 0.9919 0.9181 0.0286; neighbours 1 P at 1.53 Å, 1 Al at 1.74 Å
O ×4 at 0.2457 0.3342 0.7248; neighbours 1 P at 1.52 Å, 1 Al at 1.73 Å
O ×4 at 0.3690 0.2824 0.9481; neighbours 1 P at 1.53 Å, 1 Al at 1.74 Å
O ×4 at 0.0824 0.9181 0.7266; neighbours 1 P at 1.52 Å, 1 Al at 1.73 Å
O ×4 at 0.9915 0.0803 0.4565; neighbours 1 P at 1.52 Å, 1 Al at 1.74 Å
O ×4 at 0.6938 0.1825 0.9457; neighbours 1 P at 1.52 Å, 1 Al at 1.74 Å
O ×4 at 0.4972 0.2115 0.9965; neighbours 1 P at 1.52 Å, 1 Al at 1.73 Å
Volume 114.2 Å³ per formula unit, formation energy -414 kcal/mol

Relaxed crystal structures (±1.2 kcal/mol per atom)

### LiAlP4O12
Space group Pbcn (No. 60), 72 atoms in the conventional cell
Cell: a = 12.403 Å, b = 8.203 Å, c = 8.868 Å
Li ×4 at 0.0000 0.5070 0.7500; neighbours 4 O at 1.87–2.02 Å
Al ×4 at 0.5000 0.6333 0.2500; neighbours 6 O at 1.87–1.89 Å
P ×8 at 0.3610 0.8188 0.0049; neighbours 4 O at 1.46–1.60 Å
P ×8 at 0.1484 0.0360 0.5110; neighbours 4 O at 1.48–1.58 Å
O ×8 at 0.0666 0.0274 0.6333; neighbours 1 P at 1.49 Å, 1 Al at 1.87 Å
O ×8 at 0.8945 0.4101 0.6285; neighbours 1 P at 1.46 Å, 1 Li at 1.87 Å
O ×8 at 0.8791 0.8648 0.6235; neighbours 1 P at 1.48 Å, 1 Al at 1.87 Å
O ×8 at 0.0618 0.6980 0.6344; neighbours 1 P at 1.50 Å, 1 Al at 1.89 Å, 1 Li at 2.02 Å
O ×8 at 0.2441 0.3955 0.0809; neighbours 2 P at 1.57–1.60 Å
O ×8 at 0.1803 0.8580 0.4587; neighbours 2 P at 1.58 Å
Volume 225.6 Å³ per formula unit, formation energy -1106 kcal/mol

### TbTmIr2
Space group Fm-3m (No. 225), 16 atoms in the conventional cell
Cell: a = 6.761 Å
Tb ×4 at 0.5000 0.0000 0.5000; neighbours 8 Ir at 2.93 Å, 6 Tm at 3.38 Å, 12 Tb at 4.78 Å
Tm ×4 at 0.0000 0.0000 0.5000; neighbours 8 Ir at 2.93 Å, 6 Tb at 3.38 Å
Ir ×8 at 0.2500 0.7500 0.2500; neighbours 4 Tm at 2.93 Å, 4 Tb at 2.93 Å, 6 Ir at 3.38 Å
Volume 77.3 Å³ per formula unit, formation energy -73 kcal/mol

### Ba2Cu3YO6
Space group Pmm2 (No. 25), 12 atoms in the conventional cell
Cell: a = 3.826 Å, b = 3.849 Å, c = 11.679 Å
Ba ×1 at 0.0000 0.5000 0.1754; neighbours 10 O at 2.72–3.30 Å
Ba ×1 at 0.0000 0.5000 0.8315; neighbours 8 O at 2.71–3.17 Å
Y ×1 at 0.0000 0.5000 0.4885; neighbours 6 O at 2.16–2.42 Å
Cu ×1 at 0.5000 0.0000 0.3475; neighbours 5 O at 1.94–2.14 Å
Cu ×1 at 0.5000 0.0000 0.6530; neighbours 3 O at 1.97–2.08 Å
Cu ×1 at 0.5000 0.0000 0.9996; neighbours 4 O at 1.91–1.97 Å
O ×1 at 0.0000 0.0000 0.9980; neighbours 2 Cu at 1.91 Å, 4 Ba at 2.74–2.83 Å
O ×1 at 0.5000 0.5000 0.3685; neighbours 2 Cu at 1.94 Å, 2 Y at 2.37 Å, 2 Ba at 2.96 Å
O ×1 at 0.5000 0.5000 0.6153; neighbours 2 Cu at 1.97 Å, 2 Y at 2.42 Å, 2 Ba at 3.17 Å
O ×1 at 0.0000 0.0000 0.4052; neighbours 2 Cu at 2.03 Å, 2 Y at 2.16 Å, 2 Ba at 3.30 Å
O ×1 at 0.5000 0.0000 0.1646; neighbours 2 Cu at 1.93–2.14 Å, 4 Ba at 2.72 Å
O ×1 at 0.5000 0.0000 0.8312; neighbours 2 Cu at 1.97–2.08 Å, 4 Ba at 2.71 Å
Volume 172.0 Å³ per formula unit, formation energy -579 kcal/mol

Crystal structures of AlP3O9 (±2 kcal/mol)

A) I-43d, 160.2 Å³ per formula unit, energy above the lowest 0.9 kcal/mol
   Al: 6 O at 1.87 Å
   P: 4 O at 1.47–1.59 Å
   O: 1 to 2 P at 1.47–1.59 Å, 0 to 1 Al at 1.87 Å
B) P-3c1, 157.7 Å³ per formula unit, energy above the lowest 1.1 kcal/mol
   Al: 6 O at 1.87–1.88 Å
   P: 4 O at 1.48–1.59 Å
   O: 1 to 2 P at 1.48–1.59 Å, 0 to 1 Al at 1.87–1.88 Å
C) Cc, 146.4 Å³ per formula unit, energy above the lowest 0.0 kcal/mol
   Al: 6 O at 1.84–1.92 Å
   P: 4 O at 1.47–1.59 Å
   O: 1 to 2 P at 1.47–1.59 Å, 0 to 1 Al at 1.84–1.92 Å
D) P2_1/c, 180.3 Å³ per formula unit, energy above the lowest 0.8 kcal/mol
   Al: 6 O at 1.85–1.90 Å
   P: 4 O at 1.47–1.59 Å
   O: 1 to 2 P at 1.47–1.59 Å, 0 to 1 Al at 1.85–1.90 Å

Crystal structures of Al3P2O16 (±7 meV/atom)

a) P-1, 257.7 Å³ per formula unit, energy above the lowest 0 meV/atom
   Al: 4 to 5 O at 1.73–1.92 Å
   P: 4 O at 1.51–1.55 Å
   O: 0 to 1 P at 1.51–1.55 Å, 0 to 2 Al at 1.73–1.92 Å, 0 to 1 O at 1.20–1.57 Å

b) P1, 279.0 Å³ per formula unit, energy above the lowest 111 meV/atom
   Al: 4 to 6 O at 1.68–2.02 Å
   P: 4 O at 1.50–1.56 Å
   O: 0 to 2 Al at 1.68–2.02 Å, 0 to 2 O at 1.17–1.52 Å, 0 to 1 P at 1.50–1.56 Å